Lowest-energy products of mixtures of solids, 0 K (calculated, from a machine-learned potential)

BaBr2 + Zr: no products of lower energy found
HfSe2 + Pb: no products of lower energy found
6 IrO2 + 7 BaO = Ba7Ir6O19   -5.18 ± 0.5 eV

BaBr2 + AlBr3: no products of lower energy found
3 EuBr3 + Rh -> 3 EuBr2 + RhBr3   -1.01 ± 0.3 eV
ReS2 + PbS: no products of lower energy found
4 TlCl3 + 3 Ti -> Tl + 3 TiCl3 + 3 TlCl   -15.77 ± 0.4 eV
BeTe + SnTe: no products of lower energy found
HgS + Rh2S3: no products of lower energy found

BaBr2 + Mn: no products of lower energy found
RbBr + Fe: no products of lower energy found
ErI3 + PI3: no products of lower energy found
Li2S + Rh2S3: no products of lower energy found
PI3 + AgI: no products of lower energy found
PI3 + CrI3: no products of lower energy found

Polymorphs of Ba2CuS2Br2 (±7 meV/atom)

a) I4/mmm, 190.3 Å³ per formula unit, energy above the lowest 292 meV/atom; a = 4.973 Å, c = 15.386 Å
   Ba (0.500, 0.500, 0.149): 5 S at 2.99–3.52 Å, 4 Br at 3.38 Å
   Cu (0.000, 0.000, 0.000): 2 S at 2.41 Å, 4 Br at 2.49 Å
   S (0.500, 0.500, 0.343): 1 Cu at 2.41 Å, 5 Ba at 2.99–3.52 Å
   Br (0.500, 0.000, 0.000): 2 Cu at 2.49 Å, 4 Ba at 3.38 Å
b) I4/mmm, 187.2 Å³ per formula unit, energy above the lowest 0 meV/atom; a = 4.651 Å, c = 17.312 Å
   Ba (0.500, 0.500, 0.878): 4 S at 3.15 Å, 5 Br at 3.34–3.46 Å
   Cu (0.000, 0.000, 0.000): 4 S at 2.33 Å
   S (0.500, 0.000, 0.000): 2 Cu at 2.33 Å, 4 Ba at 3.15 Å
   Br (0.500, 0.500, 0.684): 5 Ba at 3.34–3.46 Å